Relaxed crystal structure (calculated, machine-learned potential, ±0.7 kcal/mol per atom)

ZnMnO3
Space group Pnma (No. 62), 20 atoms in the conventional cell
Cell: a = 5.081 Å, b = 7.244 Å, c = 4.975 Å
Mn ×4 at 0.5000 0.0000 0.5000
Zn ×4 at 0.5479 0.2500 0.9930
O ×4 at 0.5575 0.7500 0.6164
O ×8 at 0.6892 0.5616 0.1846
Volume 45.8 Å³ per formula unit, formation energy -205 kcal/mol